# Relaxed crystal structure (computed, ±0.7 kcal/mol per atom)

Cs4MgTi2S6
Space group P1 (No. 1), 13 atoms in the conventional cell
Cell: a = 6.645 Å, b = 6.841 Å, c = 8.365 Å, α = 87.73 °, β = 73.53 °, γ = 83.64 °
Cs ×1 at 0.4190 0.7624 0.9861
Cs ×1 at 0.6489 0.2187 0.9581
Cs ×1 at 0.9488 0.2928 0.2627
Cs ×1 at 0.0295 0.6615 0.7763
Mg ×1 at 0.0429 0.8002 0.3898
Ti ×1 at 0.4180 0.2155 0.5689
Ti ×1 at 0.5644 0.7659 0.4318
S ×1 at 0.6059 0.4981 0.6268
S ×1 at 0.3206 0.0167 0.3674
S ×1 at 0.1902 0.1722 0.8241
S ×1 at 0.8521 0.7746 0.1831
S ×1 at 0.7222 0.9765 0.5866
S ×1 at 0.3207 0.5211 0.3799
Volume 362.4 Å³ per formula unit, formation energy −430 kcal/mol